Crystal structures (computed, from a machine-learned potential, ±0.7 kcal/mol per atom)

Li3Co4O8
Space group C2/m (No. 12), 30 atoms in the conventional cell
Cell: a = 9.678 Å, b = 5.587 Å, c = 4.957 Å, β = 109.32 °
Li ×4 at 0.7500 0.7500 0.5000; neighbours 6 O at 2.07–2.11 Å
Li ×2 at 0.5000 0.0000 0.5000; neighbours 6 O at 2.07 Å
Co ×4 at 0.7482 0.5000 0.9918; neighbours 6 O at 1.87–1.91 Å
Co ×4 at 0.0000 0.7509 0.0000; neighbours 6 O at 1.89–1.92 Å
O ×4 at 0.6219 0.5000 0.2081; neighbours 3 Co at 1.87–1.89 Å, 2 Li at 2.10 Å
O ×8 at 0.8679 0.7430 0.2108; neighbours 3 Co at 1.88–1.90 Å, 2 Li at 2.08–2.11 Å
O ×4 at 0.6196 0.0000 0.2218; neighbours 3 Co at 1.91 Å, 3 Li at 2.07 Å
Volume 126.5 Å³ per formula unit, formation energy −558 kcal/mol

LiCo7O8
Space group Fm-3m (No. 225), 64 atoms in the conventional cell
Cell: a = 8.385 Å
Li ×4 at 0.5000 0.5000 0.5000; neighbours 6 O at 2.24 Å
Co ×24 at 0.5000 0.7500 0.7500; neighbours 6 O at 2.10 Å
Co ×4 at 0.5000 0.0000 0.5000; neighbours 6 O at 1.95 Å
O ×8 at 0.7500 0.7500 0.7500; neighbours 6 Co at 2.10 Å
O ×24 at 0.7673 0.5000 0.5000; neighbours 5 Co at 1.95–2.10 Å, 1 Li at 2.24 Å
Volume 147.4 Å³ per formula unit, formation energy −489 kcal/mol

Li5Co3O8
Space group C2/m (No. 12), 32 atoms in the conventional cell
Cell: a = 18.588 Å, b = 2.808 Å, c = 4.852 Å, β = 93.79 °
Li ×4 at 0.1208 0.0000 0.8890; neighbours 6 O at 2.05–2.15 Å
Li ×4 at 0.1234 0.5000 0.3832; neighbours 6 O at 1.95–2.11 Å
Li ×2 at 0.5000 0.0000 0.0000; neighbours 6 O at 1.95–2.03 Å
Co ×2 at 0.5000 0.5000 0.5000; neighbours 6 O at 1.78–1.91 Å
Co ×4 at 0.2502 0.5000 0.7503; neighbours 6 O at 1.90 Å
O ×4 at 0.0560 0.5000 0.6734; neighbours 2 Co at 1.91 Å, 4 Li at 1.95–2.09 Å
O ×4 at 0.3049 0.0000 0.9317; neighbours 3 Co at 1.91 Å, 3 Li at 2.09–2.12 Å
O ×4 at 0.0578 0.0000 0.2212; neighbours 1 Co at 1.78 Å, 5 Li at 1.99–2.05 Å
O ×4 at 0.3040 0.5000 0.4289; neighbours 3 Co at 1.90 Å, 3 Li at 2.11–2.15 Å
Volume 126.4 Å³ per formula unit, formation energy −626 kcal/mol

Li4CoO4
Space group Pm (No. 6), 36 atoms in the conventional cell
Cell: a = 6.640 Å, b = 7.037 Å, c = 7.747 Å, β = 90.92 °
Li ×1 at 0.3534 0.0000 0.0178; neighbours 4 O at 1.96–2.18 Å
Li ×2 at 0.0599 0.2698 0.8434; neighbours 4 O at 1.89–2.06 Å
Li ×2 at 0.5521 0.2273 0.6754; neighbours 4 O at 1.90–2.27 Å
Li ×1 at 0.6717 0.5000 0.4693; neighbours 4 O at 1.92–2.01 Å
Li ×2 at 0.9915 0.6863 0.4882; neighbours 4 O at 1.91–2.06 Å
Li ×1 at 0.2815 0.5000 0.6016; neighbours 4 O at 1.88–2.15 Å
Li ×2 at 0.4602 0.2457 0.3478; neighbours 4 O at 1.85–2.01 Å
Li ×1 at 0.7024 0.5000 0.1384; neighbours 4 O at 1.92–2.23 Å
Li ×1 at 0.2122 0.0000 0.3370; neighbours 4 O at 1.89–2.07 Å
Li ×2 at 0.9663 0.2475 0.1472; neighbours 4 O at 1.87–2.07 Å
Li ×1 at 0.7605 0.0000 0.9110; neighbours 4 O at 2.07–2.13 Å
Co ×1 at 0.7691 0.5000 0.8219; neighbours 4 O at 1.78–1.84 Å
Co ×1 at 0.2504 0.0000 0.6623; neighbours 4 O at 1.75–1.81 Å
Co ×1 at 0.7302 0.0000 0.3598; neighbours 4 O at 1.78–1.81 Å
Co ×1 at 0.2398 0.5000 0.1584; neighbours 4 O at 1.76–1.90 Å
O ×2 at 0.7840 0.2969 0.9577; neighbours 1 Co at 1.78 Å, 4 Li at 1.92–2.13 Å
O ×1 at 0.5451 0.5000 0.6928; neighbours 1 Co at 1.78 Å, 4 Li at 1.88–1.94 Å
O ×1 at 0.4793 0.0000 0.7912; neighbours 1 Co at 1.81 Å, 4 Li at 1.90–2.07 Å
O ×1 at 0.9973 0.5000 0.6901; neighbours 1 Co at 1.84 Å, 5 Li at 2.02–2.05 Å
O ×1 at 0.0377 0.0000 0.7935; neighbours 1 Co at 1.75 Å, 3 Li at 1.94–2.07 Å
O ×2 at 0.2568 0.2071 0.5237; neighbours 1 Co at 1.81 Å, 5 Li at 1.93–2.27 Å
O ×2 at 0.7223 0.2182 0.4776; neighbours 1 Co at 1.79 Å, 4 Li at 1.91–2.01 Å
O ×1 at 0.9527 0.0000 0.2336; neighbours 1 Co at 1.78 Å, 3 Li at 1.87–1.89 Å
O ×1 at 0.9960 0.5000 0.2823; neighbours 1 Co at 1.90 Å, 5 Li at 2.06–2.23 Å
O ×1 at 0.4921 0.0000 0.2426; neighbours 1 Co at 1.81 Å, 4 Li at 1.92–2.01 Å
O ×1 at 0.4723 0.5000 0.2863; neighbours 1 Co at 1.82 Å, 4 Li at 1.85–1.92 Å
O ×2 at 0.2258 0.2841 0.0440; neighbours 1 Co at 1.76 Å, 3 Li at 1.89–2.18 Å
Volume 90.5 Å³ per formula unit, formation energy −353 kcal/mol

Li9Co13O28
Space group P1 (No. 1), 50 atoms in the conventional cell
Cell: a = 7.357 Å, b = 8.000 Å, c = 8.408 Å, α = 102.04 °, β = 104.34 °, γ = 105.17 °
Li ×1 at 0.9250 0.2767 0.2099; neighbours 6 O at 2.04–2.19 Å
Li ×1 at 0.5866 0.1949 0.3003; neighbours 6 O at 1.99–2.30 Å
Li ×1 at 0.2084 0.1359 0.3529; neighbours 6 O at 2.03–2.16 Å
Li ×1 at 0.2963 0.3613 0.1343; neighbours 6 O at 1.95–2.19 Å
Li ×1 at 0.6979 0.6479 0.8594; neighbours 6 O at 1.96–2.21 Å
Li ×1 at 0.9954 0.5000 0.9996; neighbours 6 O at 1.96–2.12 Å
Li ×1 at 0.7631 0.8718 0.6312; neighbours 6 O at 1.93–2.33 Å
Li ×1 at 0.0856 0.7193 0.7917; neighbours 6 O at 1.99–2.21 Å
Li ×1 at 0.1732 0.9308 0.5749; neighbours 6 O at 1.99–2.33 Å
Co ×1 at 0.7187 0.1413 0.8617; neighbours 6 O at 1.80–1.93 Å
Co ×1 at 0.3554 0.0755 0.9351; neighbours 6 O at 1.83–1.93 Å
Co ×1 at 0.0718 0.2125 0.7910; neighbours 6 O at 1.83–1.91 Å
Co ×1 at 0.7831 0.3506 0.6394; neighbours 6 O at 1.87–1.93 Å
Co ×1 at 0.4328 0.2926 0.7219; neighbours 6 O at 1.86–1.91 Å
Co ×1 at 0.1435 0.4304 0.5736; neighbours 6 O at 1.87–1.91 Å
Co ×1 at 0.4992 0.5008 0.5002; neighbours 6 O at 1.86–1.90 Å
Co ×1 at 0.8540 0.5681 0.4247; neighbours 6 O at 1.87–1.91 Å
Co ×1 at 0.5688 0.7096 0.2787; neighbours 6 O at 1.86–1.90 Å
Co ×1 at 0.2166 0.6487 0.3611; neighbours 6 O at 1.87–1.92 Å
Co ×1 at 0.9261 0.7884 0.2090; neighbours 6 O at 1.79–1.93 Å
Co ×1 at 0.6437 0.9243 0.0649; neighbours 6 O at 1.82–1.92 Å
Co ×1 at 0.2798 0.8599 0.1405; neighbours 6 O at 1.82–1.92 Å
O ×1 at 0.9033 0.0049 0.2021; neighbours 2 Co at 1.79–1.83 Å, 2 Li at 2.12 Å
O ×1 at 0.7984 0.1261 0.6657; neighbours 3 Co at 1.87 Å, 1 Li at 1.93 Å
O ×1 at 0.4437 0.0682 0.7437; neighbours 3 Co at 1.86–1.89 Å, 1 Li at 2.00 Å
O ×1 at 0.9885 0.2487 0.9793; neighbours 2 Co at 1.83–1.85 Å, 3 Li at 1.97–2.15 Å
O ×1 at 0.3011 0.0920 0.1394; neighbours 2 Co at 1.82–1.84 Å, 3 Li at 2.04–2.17 Å
O ×1 at 0.6354 0.1565 0.0598; neighbours 3 Co at 1.88–1.93 Å, 2 Li at 2.04–2.11 Å
O ×1 at 0.7078 0.3734 0.8372; neighbours 3 Co at 1.87–1.93 Å, 2 Li at 2.06–2.19 Å
O ×1 at 0.3452 0.3034 0.9153; neighbours 3 Co at 1.88 Å, 1 Li at 1.95 Å
O ×1 at 0.5071 0.2719 0.5188; neighbours 3 Co at 1.88–1.91 Å, 2 Li at 2.08–2.13 Å
O ×1 at 0.8687 0.3417 0.4428; neighbours 3 Co at 1.88–1.90 Å, 2 Li at 2.01–2.09 Å
O ×1 at 0.1619 0.2041 0.5957; neighbours 3 Co at 1.87–1.91 Å, 2 Li at 2.14–2.18 Å
O ×1 at 0.0537 0.4398 0.7643; neighbours 3 Co at 1.87–1.91 Å, 2 Li at 2.11–2.14 Å
O ×1 at 0.4170 0.5138 0.6934; neighbours 3 Co at 1.86–1.88 Å, 1 Li at 2.04 Å
O ×1 at 0.7736 0.5854 0.6249; neighbours 3 Co at 1.89–1.93 Å, 3 Li at 2.17–2.30 Å
O ×1 at 0.2238 0.4133 0.3730; neighbours 3 Co at 1.90–1.92 Å, 3 Li at 2.13–2.19 Å
O ×1 at 0.5787 0.4815 0.3032; neighbours 3 Co at 1.88–1.90 Å, 2 Li at 2.04–2.30 Å
O ×1 at 0.9454 0.5593 0.2348; neighbours 3 Co at 1.87–1.93 Å, 2 Li at 2.08–2.19 Å
O ×1 at 0.8412 0.7935 0.4058; neighbours 3 Co at 1.87–1.90 Å, 2 Li at 2.13–2.33 Å
O ×1 at 0.1246 0.6580 0.5538; neighbours 3 Co at 1.87–1.90 Å, 2 Li at 2.07 Å
O ×1 at 0.4909 0.7248 0.4756; neighbours 3 Co at 1.86–1.88 Å, 1 Li at 1.98 Å
O ×1 at 0.6547 0.6973 0.0829; neighbours 3 Co at 1.87–1.90 Å, 1 Li at 1.96 Å
O ×1 at 0.2932 0.6292 0.1636; neighbours 3 Co at 1.87–1.92 Å, 2 Li at 2.11 Å
O ×1 at 0.3632 0.8457 0.9471; neighbours 3 Co at 1.87–1.92 Å, 1 Li at 1.99 Å
O ×1 at 0.7059 0.9151 0.8671; neighbours 2 Co at 1.80–1.82 Å, 2 Li at 2.11 Å
O ×1 at 0.0137 0.7525 0.0212; neighbours 2 Co at 1.83 Å, 3 Li at 1.96–2.21 Å
O ×1 at 0.5541 0.9333 0.2569; neighbours 3 Co at 1.86–1.88 Å, 1 Li at 1.99 Å
O ×1 at 0.1992 0.8772 0.3413; neighbours 3 Co at 1.90–1.91 Å, 2 Li at 1.99–2.03 Å
O ×1 at 0.0984 0.9921 0.7924; neighbours 2 Co at 1.83 Å, 3 Li at 2.04–2.33 Å
Volume 442.6 Å³ per formula unit, formation energy −1690 kcal/mol

Li3CoO6
Space group P1 (No. 1), 10 atoms in the conventional cell
Cell: a = 3.858 Å, b = 4.642 Å, c = 7.287 Å, α = 80.37 °, β = 87.04 °, γ = 89.89 °
Li ×1 at 0.7820 0.4824 0.4545; neighbours 4 O at 1.90–2.09 Å
Li ×1 at 0.2625 0.5110 0.6974; neighbours 4 O at 1.91–2.10 Å
Li ×1 at 0.3004 0.4683 0.1738; neighbours 5 O at 1.89–2.31 Å
Co ×1 at 0.7873 0.0392 0.8822; neighbours 4 O at 1.73–2.02 Å
O ×1 at 0.7504 0.3496 0.7166; neighbours 1 Co at 1.73 Å, 3 Li at 1.90–2.10 Å
O ×1 at 0.2819 0.5665 0.4223; neighbours 4 Li at 1.94–1.99 Å
O ×1 at 0.4246 0.7960 0.9921; neighbours 1 O at 1.47 Å, 1 Co at 1.86 Å, 1 Li at 1.89 Å
O ×1 at 0.7443 0.2774 0.2212; neighbours 1 O at 1.32 Å, 3 Li at 1.95–2.31 Å
O ×1 at 0.9751 0.1879 0.1023; neighbours 1 O at 1.32 Å, 1 Li at 1.96 Å, 1 Co at 2.02 Å
O ×1 at 0.1915 0.8218 0.8376; neighbours 1 O at 1.47 Å, 1 Co at 1.90 Å, 1 Li at 1.91 Å
Volume 128.5 Å³ per formula unit, formation energy −223 kcal/mol